Crystal structures (computed, machine-learned potential, ±0.05 eV/atom)

Li2Ga3H12Te6O24
Space group P1 (No. 1), 47 atoms in the conventional cell
Cell: a = 8.988 Å, b = 9.152 Å, c = 9.987 Å, α = 91.57 °, β = 116.31 °, γ = 118.72 °
Li ×1 at 0.6095 0.3147 0.9095; neighbours 6 O at 1.93–2.30 Å
Li ×1 at 0.3855 0.6921 0.0844; neighbours 6 O at 1.98–2.32 Å
Ga ×1 at 0.3828 0.1937 0.5773; neighbours 6 O at 1.93–2.08 Å
Ga ×1 at 0.5898 0.7874 0.4144; neighbours 6 O at 1.94–2.06 Å
Ga ×1 at 0.9875 0.0008 0.9974; neighbours 6 O at 1.93–2.00 Å
Te ×1 at 0.6730 0.6062 0.7041; neighbours 3 O at 1.87–1.89 Å
Te ×1 at 0.6260 0.0162 0.7111; neighbours 3 O at 1.87–1.90 Å
Te ×1 at 0.0672 0.0455 0.6760; neighbours 4 O at 1.85–2.20 Å
Te ×1 at 0.2903 0.3792 0.2845; neighbours 3 O at 1.87 Å
Te ×1 at 0.3522 0.9743 0.2809; neighbours 3 O at 1.86–1.89 Å
Te ×1 at 0.8826 0.9044 0.2853; neighbours 3 O at 1.85–1.97 Å
H ×1 at 0.6325 0.4564 0.1720; neighbours 1 O at 0.96 Å
H ×1 at 0.9555 0.5071 0.9745; neighbours 1 O at 0.97 Å
H ×1 at 0.6822 0.2152 0.1261; neighbours 1 O at 0.96 Å
H ×1 at 0.5154 0.5450 0.0016; neighbours 1 O at 0.97 Å
H ×1 at 0.0734 0.4861 0.8273; neighbours 1 O at 0.96 Å
H ×1 at 0.4474 0.9562 0.9891; neighbours 1 O at 0.97 Å
H ×1 at 0.4208 0.2978 0.0805; neighbours 1 O at 0.99 Å
H ×1 at 0.9486 0.6510 0.0502; neighbours 1 O at 0.98 Å
H ×1 at 0.7734 0.1270 0.0840; neighbours 1 O at 0.98 Å
H ×1 at 0.5943 0.7020 0.9402; neighbours 1 O at 0.99 Å
H ×1 at 0.0372 0.3451 0.9120; neighbours 1 O at 0.99 Å
H ×1 at 0.2264 0.8776 0.9263; neighbours 1 O at 0.97 Å
O ×1 at 0.4753 0.4132 0.7176; neighbours 1 Te at 1.87 Å, 1 Ga at 1.97 Å, 1 Li at 2.24 Å
O ×1 at 0.6391 0.2261 0.7101; neighbours 1 Te at 1.87 Å, 1 Ga at 1.94 Å, 1 Li at 2.30 Å
O ×1 at 0.3087 0.0796 0.7264; neighbours 1 Te at 1.85 Å, 1 Ga at 2.01 Å, 1 Li at 2.26 Å
O ×1 at 0.4884 0.5689 0.2695; neighbours 1 Te at 1.87 Å, 1 Ga at 1.96 Å, 1 Li at 2.27 Å
O ×1 at 0.3390 0.7649 0.2805; neighbours 1 Te at 1.86 Å, 1 Ga at 1.94 Å, 1 Li at 2.32 Å
O ×1 at 0.6781 0.9118 0.2807; neighbours 1 Te at 1.85 Å, 1 Ga at 1.97 Å, 1 Li at 2.22 Å
O ×1 at 0.5023 0.6472 0.5386; neighbours 1 Te at 1.89 Å, 1 Ga at 1.95 Å
O ×1 at 0.7087 0.0092 0.5677; neighbours 1 Te at 1.90 Å, 1 Ga at 1.98 Å
O ×1 at 0.8669 0.8252 0.5316; neighbours 1 Te at 1.85 Å, 1 Ga at 2.06 Å
O ×1 at 0.4497 0.3240 0.4418; neighbours 1 Te at 1.88 Å, 1 Ga at 1.93 Å
O ×1 at 0.2946 0.9776 0.4405; neighbours 1 Te at 1.89 Å, 1 Ga at 1.95 Å
O ×1 at 0.0864 0.1130 0.4722; neighbours 2 Te at 1.97–2.20 Å, 1 Ga at 2.08 Å
O ×1 at 0.7273 0.7798 0.8569; neighbours 1 Te at 1.89 Å, 1 Ga at 1.98 Å
O ×1 at 0.8834 0.1303 0.8854; neighbours 1 Te at 1.87 Å, 1 Ga at 1.93 Å
O ×1 at 0.0731 0.9713 0.8510; neighbours 1 Te at 1.88 Å, 1 Ga at 2.00 Å
O ×1 at 0.2430 0.2209 0.1236; neighbours 1 Te at 1.88 Å, 1 Ga at 1.94 Å
O ×1 at 0.0894 0.8720 0.1173; neighbours 1 Te at 1.87 Å, 1 Ga at 1.95 Å
O ×1 at 0.9135 0.0381 0.1506; neighbours 1 Te at 1.87 Å, 1 Ga at 2.00 Å
O ×1 at 0.5424 0.3619 0.0749; neighbours 2 H at 0.96–0.99 Å, 1 Li at 2.09 Å
O ×1 at 0.8647 0.5289 0.9847; neighbours 2 H at 0.97 Å, 1 Li at 1.93 Å
O ×1 at 0.6753 0.1587 0.0389; neighbours 2 H at 0.96–0.98 Å, 1 Li at 2.07 Å
O ×1 at 0.5492 0.6643 0.0141; neighbours 2 H at 0.97–0.99 Å, 1 Li at 2.00 Å
O ×1 at 0.1161 0.4725 0.9304; neighbours 2 H at 0.96–0.99 Å, 1 Li at 2.03 Å
O ×1 at 0.3320 0.8593 0.9861; neighbours 2 H at 0.97 Å, 1 Li at 1.98 Å
Volume 614.9 Å³ per formula unit, formation energy -1.353 eV/atom

MgGa4H6P6O18
Space group P1 (No. 1), 35 atoms in the conventional cell
Cell: a = 7.275 Å, b = 8.372 Å, c = 8.680 Å, α = 113.22 °, β = 96.32 °, γ = 92.12 °
Mg ×1 at 0.7878 0.6667 0.3039; neighbours 5 O at 1.90–2.26 Å
Ga ×1 at 0.5464 0.3569 0.6727; neighbours 6 O at 1.86–2.10 Å
Ga ×1 at 0.2162 0.5304 0.2213; neighbours 3 O at 1.85–1.90 Å, 1 Ga at 2.38 Å
Ga ×1 at 0.3698 0.7710 0.4610; neighbours 3 O at 1.83–1.91 Å, 1 Ga at 2.38 Å
Ga ×1 at 0.9469 0.3182 0.6495; neighbours 6 O at 1.88–2.12 Å
P ×1 at 0.8118 0.3921 0.0276; neighbours 1 H at 1.39 Å, 3 O at 1.50–1.57 Å
P ×1 at 0.1999 0.2418 0.3554; neighbours 1 H at 1.39 Å, 3 O at 1.51–1.53 Å
P ×1 at 0.2607 0.0977 0.7556; neighbours 1 H at 1.39 Å, 3 O at 1.51–1.53 Å
P ×1 at 0.6388 0.0203 0.3681; neighbours 1 H at 1.39 Å, 3 O at 1.50–1.55 Å
P ×1 at 0.7809 0.6592 0.6045; neighbours 1 H at 1.39 Å, 3 O at 1.50–1.55 Å
P ×1 at 0.2839 0.5886 0.8942; neighbours 1 H at 1.39 Å, 3 O at 1.52 Å
H ×1 at 0.5998 0.1021 0.2583; neighbours 1 P at 1.39 Å
H ×1 at 0.2765 0.7677 0.9779; neighbours 1 P at 1.39 Å
H ×1 at 0.2024 0.0626 0.2730; neighbours 1 P at 1.39 Å
H ×1 at 0.8136 0.7849 0.7691; neighbours 1 P at 1.39 Å
H ×1 at 0.8743 0.2357 0.0226; neighbours 1 P at 1.39 Å
H ×1 at 0.2633 0.1169 0.9219; neighbours 1 P at 1.39 Å
O ×1 at 0.7810 0.3755 0.8447; neighbours 1 P at 1.53 Å, 2 Ga at 2.10 Å
O ×1 at 0.1914 0.3056 0.2118; neighbours 1 P at 1.53 Å, 1 Ga at 1.85 Å
O ×1 at 0.2823 0.9035 0.6580; neighbours 1 P at 1.53 Å, 1 Ga at 1.83 Å
O ×1 at 0.7095 0.1659 0.5446; neighbours 1 P at 1.55 Å, 2 Ga at 2.00–2.06 Å
O ×1 at 0.1040 0.5227 0.7737; neighbours 1 P at 1.52 Å, 1 Ga at 1.88 Å
O ×1 at 0.6101 0.7040 0.5111; neighbours 1 P at 1.55 Å, 1 Ga at 1.91 Å, 1 Mg at 2.26 Å
O ×1 at 0.4539 0.9347 0.3775; neighbours 1 P at 1.53 Å, 1 Ga at 1.90 Å
O ×1 at 0.0732 0.1491 0.7029; neighbours 1 P at 1.52 Å, 1 Ga at 1.89 Å
O ×1 at 0.0242 0.2746 0.4381; neighbours 1 P at 1.52 Å, 1 Ga at 1.88 Å
O ×1 at 0.6525 0.4442 0.1277; neighbours 1 P at 1.50 Å, 1 Mg at 2.02 Å
O ×1 at 0.9674 0.5410 0.1344; neighbours 1 P at 1.57 Å, 1 Ga at 1.90 Å, 1 Mg at 2.07 Å
O ×1 at 0.3791 0.3155 0.4743; neighbours 1 P at 1.51 Å, 1 Ga at 1.90 Å
O ×1 at 0.4260 0.2076 0.7491; neighbours 1 P at 1.51 Å, 1 Ga at 1.86 Å
O ×1 at 0.7805 0.8935 0.3031; neighbours 1 P at 1.50 Å, 1 Mg at 1.90 Å
O ×1 at 0.9360 0.6603 0.5046; neighbours 1 P at 1.50 Å, 1 Mg at 1.97 Å
O ×1 at 0.4569 0.5684 0.8062; neighbours 1 P at 1.52 Å, 1 Ga at 1.88 Å
O ×1 at 0.3036 0.5067 0.0222; neighbours 1 P at 1.52 Å, 1 Ga at 1.85 Å
O ×1 at 0.7451 0.4812 0.6126; neighbours 1 P at 1.53 Å, 2 Ga at 1.98–2.12 Å
Volume 481.1 Å³ per formula unit, formation energy -1.932 eV/atom

Mn3Ga4H12P6O30
Space group P2_1/c (No. 14), 110 atoms in the conventional cell
Cell: a = 8.934 Å, b = 10.011 Å, c = 13.714 Å, β = 110.33 °
Mn ×4 at 0.7715 0.7832 0.9923; neighbours 6 O at 2.06–2.40 Å
Mn ×2 at 0.5000 0.5000 0.5000; neighbours 6 O at 2.14–2.26 Å
Ga ×4 at 0.0983 0.5815 0.1661; neighbours 5 O at 1.83–2.00 Å
Ga ×4 at 0.6014 0.0637 0.6695; neighbours 5 O at 1.83–2.02 Å
P ×4 at 0.2484 0.9969 0.4985; neighbours 4 O at 1.52–1.55 Å
P ×4 at 0.0353 0.8837 0.2092; neighbours 4 O at 1.51–1.56 Å
P ×4 at 0.5372 0.3588 0.7211; neighbours 4 O at 1.52–1.55 Å
H ×4 at 0.3146 0.3835 0.3302; neighbours 1 O at 0.98 Å
H ×4 at 0.2737 0.7109 0.4600; neighbours 1 O at 0.97 Å
H ×4 at 0.1416 0.1210 0.1631; neighbours 1 O at 0.98 Å
H ×4 at 0.0846 0.2714 0.1535; neighbours 1 O at 0.97 Å
H ×4 at 0.1814 0.5748 0.4469; neighbours 1 O at 0.97 Å
H ×4 at 0.5749 0.7395 0.6302; neighbours 1 O at 0.98 Å
O ×4 at 0.3718 0.3328 0.3929; neighbours 2 H at 0.98 Å, 2 Mn at 2.26–2.40 Å
O ×4 at 0.3235 0.9035 0.4396; neighbours 1 P at 1.53 Å, 1 Ga at 1.87 Å
O ×4 at 0.1845 0.9709 0.2339; neighbours 1 P at 1.53 Å, 1 Ga at 1.94 Å
O ×4 at 0.1099 0.1974 0.1158; neighbours 2 H at 0.97 Å, 1 Mn at 2.11 Å
O ×4 at 0.2857 0.6165 0.4763; neighbours 2 H at 0.97 Å, 1 Mn at 2.17 Å
O ×4 at 0.0792 0.7364 0.2320; neighbours 1 P at 1.53 Å, 1 Ga at 1.83 Å
O ×4 at 0.0521 0.4178 0.2135; neighbours 1 P at 1.56 Å, 1 Ga at 1.86 Å
O ×4 at 0.1298 0.0984 0.4270; neighbours 1 P at 1.55 Å, 1 Ga at 2.00 Å, 1 Mn at 2.18 Å
O ×4 at 0.9270 0.9097 0.0987; neighbours 1 P at 1.51 Å, 1 Mn at 2.06 Å
O ×4 at 0.8370 0.4067 0.9485; neighbours 1 P at 1.52 Å, 1 Ga at 1.86 Å
O ×4 at 0.6843 0.4463 0.7410; neighbours 1 P at 1.52 Å, 1 Ga at 1.94 Å
O ×4 at 0.5772 0.2112 0.7418; neighbours 1 P at 1.52 Å, 1 Ga at 1.83 Å
O ×4 at 0.5474 0.8937 0.7010; neighbours 1 P at 1.55 Å, 1 Ga at 1.86 Å
O ×4 at 0.6256 0.5901 0.9282; neighbours 1 P at 1.54 Å, 1 Ga at 2.02 Å, 1 Mn at 2.33 Å
O ×4 at 0.4292 0.3851 0.6085; neighbours 1 P at 1.53 Å, 2 Mn at 2.11–2.14 Å
Volume 575.0 Å³ per formula unit, formation energy -2.043 eV/atom

NiGa2H8P3NO14
Space group C2/c (No. 15), 116 atoms in the conventional cell
Cell: a = 13.237 Å, b = 10.060 Å, c = 8.868 Å, β = 107.64 °
Ga ×8 at 0.3286 0.5740 0.4314; neighbours 5 O at 1.83–2.00 Å
Ni ×4 at 0.0000 0.7247 0.7500; neighbours 6 O at 2.01–2.13 Å
P ×8 at 0.2104 0.3737 0.1789; neighbours 4 O at 1.51–1.55 Å
P ×4 at 0.0000 0.9989 0.7500; neighbours 4 O at 1.53 Å
H ×8 at 0.0438 0.6900 0.3379; neighbours 1 N at 1.02 Å
H ×8 at 0.0478 0.5687 0.2081; neighbours 1 N at 1.03 Å
H ×8 at 0.8536 0.3735 0.0064; neighbours 1 O at 0.97 Å
H ×8 at 0.1410 0.7745 0.0447; neighbours 1 O at 0.98 Å
N ×4 at 0.0000 0.3701 0.7500; neighbours 4 H at 1.02 Å
O ×8 at 0.7056 0.4093 0.1618; neighbours 1 P at 1.55 Å, 1 Ga at 1.85 Å
O ×8 at 0.0992 0.3987 0.1856; neighbours 1 P at 1.51 Å, 1 Ni at 2.01 Å
O ×8 at 0.9273 0.9008 0.8014; neighbours 1 P at 1.54 Å, 1 Ga at 2.00 Å, 1 Ni at 2.13 Å
O ×8 at 0.9419 0.0914 0.6150; neighbours 1 P at 1.53 Å, 1 Ga at 1.86 Å
O ×8 at 0.9005 0.7030 0.5190; neighbours 2 H at 0.97 Å, 1 Ni at 2.08 Å
O ×8 at 0.2267 0.4593 0.0450; neighbours 1 P at 1.53 Å, 1 Ga at 1.94 Å
O ×8 at 0.2632 0.2720 0.8436; neighbours 1 P at 1.53 Å, 1 Ga at 1.83 Å
Volume 281.3 Å³ per formula unit, formation energy -1.801 eV/atom